# Ternary selenides from Bi2Se3 and selenides of the alkali metals (calculated, from a machine-learned potential, ±20 kJ/mol)

element,reaction,reaction energy per formula unit formed (kJ/mol),change in volume (%)
K,3 K2Se + Bi2Se3 ⟶ 2 K3BiSe3,-92,-3.8
Rb,3 Rb2Se + Bi2Se3 ⟶ 2 Rb3BiSe3,-106,-1.9
Cs,3 Cs2Se + Bi2Se3 ⟶ 2 Cs3BiSe3,-112,10.1

---

# Ternary oxides from CO2 and oxides of the alkali metals (±14 kJ/mol)

Li: reaction 2 Li2O + CO2 → Li4CO4; reaction energy per formula unit formed -133 kJ/mol; change in volume -1.1 %. Na: reaction 2 Na2O + CO2 → Na4CO4; reaction energy per formula unit formed -255 kJ/mol; change in volume 1.5 %. K: reaction 2 K2O + CO2 → K4CO4; reaction energy per formula unit formed -258 kJ/mol; change in volume -21.2 %. Rb: reaction 2 Rb2O + CO2 → Rb4CO4; reaction energy per formula unit formed -243 kJ/mol; change in volume -11.9 %. Cs: reaction 2 Cs2O + CO2 → Cs4CO4; reaction energy per formula unit formed -197 kJ/mol; change in volume -10.2 %.

---

# Ternary bromides from CsBr and bromides of the alkaline earth metals (±4 kJ/mol)

| element | reaction | energy per formula unit of product (kJ/mol) | change in volume (%) |
| --- | --- | --- | --- |
| Mg | MgBr2 + CsBr = CsMgBr3 | -28 | 1.6 |
| Ca | CaBr2 + CsBr = CsCaBr3 | -24 | 4.6 |
| Sr | SrBr2 + CsBr = CsSrBr3 | -8 | 11.1 |

---

# Ternary bromides from CsBr and bromides of group 14 (±0.8 kcal/mol)

| element | reaction | energy per formula unit of product (kcal/mol) | change in volume (%) |
| --- | --- | --- | --- |
| Ge | GeBr2 + CsBr → CsGeBr3 | -8 | 5.7 |
| Sn | SnBr2 + CsBr → CsSnBr3 | -4 | 13.4 |
| Pb | PbBr2 + CsBr → CsPbBr3 | -4 | 9.4 |